## Relaxed crystal structures (computed, machine-learned potential, ±0.05 eV/atom)

WAl4
Space group Cm (No. 8), 30 atoms in the conventional cell
Cell: a = 5.240 Å, b = 17.750 Å, c = 5.213 Å, β = 100.09 °
Al ×2 at 0.1461 0.0000 0.5122; neighbours 7 Al at 2.66–3.01 Å, 4 W at 2.69–2.83 Å
Al ×2 at 0.5042 0.0000 0.1516; neighbours 5 Al at 2.64–3.02 Å, 4 W at 2.68–2.81 Å
Al ×4 at 0.1598 0.5768 0.6858; neighbours 2 W at 2.53 Å, 8 Al at 2.73–3.02 Å
Al ×4 at 0.3139 0.6184 0.2147; neighbours 7 Al at 2.64–2.99 Å, 3 W at 2.64–2.73 Å
Al ×4 at 0.6827 0.6231 0.8084; neighbours 3 W at 2.66–2.74 Å, 5 Al at 2.66–2.84 Å
Al ×4 at 0.1827 0.7355 0.5827; neighbours 8 Al at 2.66–2.99 Å, 2 W at 2.71–2.79 Å
Al ×4 at 0.5227 0.7500 0.0720; neighbours 8 Al at 2.62–2.85 Å, 2 W at 2.71–2.77 Å
W ×2 at 0.4897 0.5000 0.9927; neighbours 10 Al at 2.54–2.81 Å, 2 W at 3.33 Å
W ×4 at 0.8297 0.6368 0.3310; neighbours 11 Al at 2.53–2.83 Å, 1 W at 3.33 Å
Volume 79.6 Å³ per formula unit, formation energy -0.156 eV/atom

---

NdInO3
Space group R3 (No. 146), 15 atoms in the conventional cell
Cell: a = 5.585 Å, c = 7.891 Å
Nd ×3 at 0.3333 0.6667 0.5885; neighbours 6 O at 2.38–2.41 Å
In ×3 at 0.3333 0.6667 0.1633; neighbours 6 O at 2.12–2.23 Å
O ×9 at 0.6135 0.5887 0.0270; neighbours 2 In at 2.12–2.23 Å, 2 Nd at 2.38–2.41 Å
Volume 71.0 Å³ per formula unit, formation energy -2.650 eV/atom

---

Li8Co7MnP12O48
Space group P1 (No. 1), 76 atoms in the conventional cell
Cell: a = 8.416 Å, b = 8.576 Å, c = 11.763 Å, α = 90.10 °, β = 90.12 °, γ = 90.11 °
Li: neighbours 4 O at 1.87–2.00 Å
Mn: neighbours 6 O at 1.83–1.92 Å
Co: neighbours 6 O at 1.81–2.09 Å
P: neighbours 4 O at 1.50–1.56 Å
O: neighbours 1 P at 1.50–1.56 Å, 0 to 1 Co at 1.81–2.09 Å, 0 to 1 Li at 1.87–2.00 Å, 0 to 1 Mn at 1.83–1.92 Å
Volume 849.0 Å³ per formula unit, formation energy -2.090 eV/atom

---

Li2FeVO4
Space group I-4m2 (No. 119), 16 atoms in the conventional cell
Cell: a = 4.019 Å, c = 8.555 Å
Li ×2 at 0.5000 0.5000 0.5000; neighbours 6 O at 2.01–2.24 Å
Li ×2 at 0.5000 0.0000 0.2500; neighbours 6 O at 2.01–2.27 Å
V ×2 at 0.0000 0.5000 0.2500; neighbours 6 O at 2.01 Å
Fe ×2 at 0.0000 0.0000 0.5000; neighbours 6 O at 2.01–2.04 Å
O ×4 at 0.0000 0.0000 0.2617; neighbours 3 Li at 2.01–2.24 Å, 2 V at 2.01 Å, 1 Fe at 2.04 Å
O ×4 at 0.0000 0.5000 0.4850; neighbours 1 V at 2.01 Å, 3 Li at 2.01–2.27 Å, 2 Fe at 2.01 Å
Volume 69.1 Å³ per formula unit, formation energy -2.242 eV/atom

---

Zn2SiO4
Space group I-42d (No. 122), 28 atoms in the conventional cell
Cell: a = 6.985 Å, c = 6.450 Å
Zn ×8 at 0.7500 0.3431 0.3750; neighbours 4 O at 1.96 Å
Si ×4 at 0.5000 0.0000 0.2500; neighbours 4 O at 1.63 Å
O ×16 at 0.0133 0.8065 0.3589; neighbours 1 Si at 1.63 Å, 2 Zn at 1.96 Å
Volume 78.7 Å³ per formula unit, formation energy -2.439 eV/atom

---

La3Tm
Space group I4/mmm (No. 139), 8 atoms in the conventional cell
Cell: a = 5.197 Å, c = 10.415 Å
La ×4 at 0.5000 0.0000 0.7500; neighbours 8 La at 3.67 Å, 4 Tm at 3.68 Å
La ×2 at 0.0000 0.0000 0.5000; neighbours 4 Tm at 3.67 Å, 8 La at 3.68 Å
Tm ×2 at 0.0000 0.0000 0.0000; neighbours 12 La at 3.67 Å
Volume 140.6 Å³ per formula unit, formation energy 0.032 eV/atom

## Relaxed crystal structure (±0.7 kcal/mol per atom)

LiAlTiO4
Space group Imma (No. 74), 28 atoms in the conventional cell
Cell: a = 5.666 Å, b = 5.850 Å, c = 8.154 Å
Li ×4 at 0.5000 0.2500 0.3676; neighbours 4 O at 1.93–1.97 Å
Ti ×4 at 0.0000 0.5000 0.5000; neighbours 6 O at 1.95 Å
Al ×4 at 0.2500 0.7500 0.2500; neighbours 6 O at 1.90–1.94 Å
O ×8 at 0.7708 0.7500 0.4879; neighbours 1 Li at 1.93 Å, 1 Al at 1.94 Å, 2 Ti at 1.96 Å
O ×8 at 0.5000 0.4668 0.7626; neighbours 2 Al at 1.90 Å, 1 Ti at 1.95 Å, 1 Li at 1.97 Å
Volume 67.6 Å³ per formula unit, formation energy -509 kcal/mol